# Crystal structures (calculated, ±0.7 kcal/mol per atom)

### Li2WCPO7
Space group P-1 (No. 2), 24 atoms in the conventional cell
Cell: a = 5.010 Å, b = 6.421 Å, c = 8.519 Å, α = 97.62 °, β = 96.59 °, γ = 96.32 °
Li ×2 at 0.7789 0.9461 0.7641
Li ×2 at 0.1122 0.5067 0.2258
P ×2 at 0.7805 0.2570 0.4129
W ×2 at 0.6820 0.7469 0.3348
C ×2 at 0.7669 0.7463 0.0460
O ×2 at 0.4066 0.9411 0.6712
O ×2 at 0.5314 0.7157 0.0901
O ×2 at 0.0345 0.2176 0.8311
O ×2 at 0.2301 0.5665 0.6906
O ×2 at 0.3126 0.6729 0.4248
O ×2 at 0.0748 0.2042 0.4348
O ×2 at 0.8165 0.7406 0.9054
Volume 133.8 Å³ per formula unit, formation energy -558 kcal/mol

---

### LiZrCPO7
Space group P2_1 (No. 4), 22 atoms in the conventional cell
Cell: a = 5.908 Å, b = 6.484 Å, c = 8.381 Å, β = 93.96 °
Li ×2 at 0.2679 0.3480 0.3601
Zr ×2 at 0.7973 0.2956 0.1676
P ×2 at 0.7358 0.7956 0.0304
C ×2 at 0.7566 0.2174 0.4649
O ×2 at 0.2674 0.6373 0.4061
O ×2 at 0.9511 0.2593 0.4042
O ×2 at 0.5852 0.2663 0.3594
O ×2 at 0.8099 0.9858 0.1266
O ×2 at 0.8068 0.6052 0.1284
O ×2 at 0.1445 0.2955 0.1272
O ×2 at 0.4809 0.7962 0.9903
Volume 160.1 Å³ per formula unit, formation energy -655 kcal/mol

---

### Li4C4Sb2SO16
Space group P1 (No. 1), 54 atoms in the conventional cell
Cell: a = 8.976 Å, b = 9.070 Å, c = 9.607 Å, α = 95.79 °, β = 116.59 °, γ = 113.62 °
Li ×1 at 0.1505 0.1276 0.9658
Li ×1 at 0.8831 0.8444 0.9453
Li ×1 at 0.1798 0.4713 0.0655
Li ×1 at 0.8970 0.4992 0.8499
Li ×1 at 0.2102 0.0287 0.3012
Li ×1 at 0.5309 0.9094 0.5194
Li ×1 at 0.4364 0.0782 0.9253
Li ×1 at 0.6605 0.9631 0.1057
Sb ×1 at 0.4504 0.4585 0.4538
Sb ×1 at 0.0050 0.9946 0.5395
Sb ×1 at 0.9623 0.4787 0.4588
Sb ×1 at 0.5553 0.5332 0.9633
C ×1 at 0.4366 0.2623 0.6861
C ×1 at 0.9521 0.7709 0.6995
C ×1 at 0.9467 0.6867 0.2312
C ×1 at 0.5174 0.2894 0.2445
C ×1 at 0.4513 0.6618 0.7230
C ×1 at 0.0461 0.3175 0.7395
C ×1 at 0.0183 0.2371 0.2888
C ×1 at 0.5988 0.7337 0.3091
S ×1 at 0.7766 0.1404 0.8798
S ×1 at 0.2839 0.8575 0.1115
O ×1 at 0.5947 0.4049 0.7933
O ×1 at 0.0409 0.9430 0.7495
O ×1 at 0.3392 0.1638 0.7355
O ×1 at 0.8776 0.6924 0.7694
O ×1 at 0.3762 0.2287 0.5319
O ×1 at 0.6452 0.0704 0.9381
O ×1 at 0.9052 0.3263 0.9715
O ×1 at 0.9470 0.7056 0.5714
O ×1 at 0.1060 0.8069 0.3405
O ×1 at 0.3696 0.2734 0.2557
O ×1 at 0.8932 0.0560 0.9138
O ×1 at 0.6663 0.1117 0.7027
O ×1 at 0.6011 0.7378 0.8800
O ×1 at 0.9869 0.4234 0.7142
O ×1 at 0.6785 0.3613 0.3885
O ×1 at 0.8507 0.6906 0.0819
O ×1 at 0.4381 0.7312 0.6172
O ×1 at 0.1620 0.3242 0.8804
O ×1 at 0.8494 0.5461 0.2493
O ×1 at 0.4909 0.2409 0.1079
O ×1 at 0.4254 0.9295 0.2905
O ×1 at 0.1647 0.9409 0.0773
O ×1 at 0.9802 0.1964 0.6032
O ×1 at 0.3337 0.5056 0.6950
O ×1 at 0.8765 0.2429 0.2885
O ×1 at 0.1599 0.6717 0.0575
O ×1 at 0.3811 0.8953 0.0192
O ×1 at 0.7025 0.8368 0.4617
O ×1 at 0.1694 0.3889 0.3342
O ×1 at 0.6441 0.7722 0.2059
O ×1 at 0.0105 0.0989 0.2494
O ×1 at 0.4508 0.5881 0.2681
Volume 301.1 Å³ per formula unit, formation energy -1084 kcal/mol